Crystal structures (computed, ±0.05 eV per atom)

### Ba10Y5Fe15O36
Space group P1 (No. 1), 66 atoms in the conventional cell
Cell: a = 8.711 Å, b = 8.761 Å, c = 12.263 Å, α = 73.30 °, β = 81.75 °, γ = 89.55 °
Ba: neighbours 10 to 11 O at 2.69–3.18 Å
Y: neighbours 8 O at 2.36–2.46 Å
Fe: neighbours 4 to 5 O at 1.84–2.13 Å
O: neighbours 2 Fe at 1.84–2.13 Å, 0 to 2 Y at 2.36–2.46 Å, 2 to 4 Ba at 2.69–3.18 Å
Volume 886.6 Å³ per formula unit, formation energy -166.31 eV per formula unit

### Na3MgVH6O7
Space group P1 (No. 1), 18 atoms in the conventional cell
Cell: a = 5.682 Å, b = 5.862 Å, c = 6.110 Å, α = 86.07 °, β = 75.21 °, γ = 68.40 °
Na ×1 at 0.5790 0.6791 0.2616; neighbours 5 O at 2.39–2.92 Å
Na ×1 at 0.2035 0.1618 0.5236; neighbours 6 O at 2.27–2.82 Å
Na ×1 at 0.5461 0.5223 0.8020; neighbours 5 O at 2.20–2.47 Å
Mg ×1 at 0.9475 0.6833 0.7851; neighbours 4 O at 1.94–1.99 Å
V ×1 at 0.9804 0.0587 0.0036; neighbours 4 O at 1.86–1.95 Å
H ×1 at 0.4629 0.1991 0.0952; neighbours 1 O at 1.02 Å
H ×1 at 0.7240 0.1349 0.4971; neighbours 1 O at 0.98 Å
H ×1 at 0.0138 0.5324 0.3833; neighbours 1 O at 0.96 Å
H ×1 at 0.1817 0.3798 0.0784; neighbours 1 O at 0.99 Å
H ×1 at 0.5957 0.0940 0.7483; neighbours 1 O at 1.00 Å
H ×1 at 0.9959 0.8512 0.3681; neighbours 1 O at 0.97 Å
O ×1 at 0.2003 0.8388 0.7668; neighbours 1 V at 1.86 Å, 1 Mg at 1.94 Å, 2 Na at 2.20–2.33 Å
O ×1 at 0.6913 0.9597 0.9918; neighbours 1 V at 1.95 Å, 1 Mg at 1.99 Å, 1 Na at 2.39 Å
O ×1 at 0.0490 0.9856 0.3011; neighbours 1 H at 0.97 Å, 1 V at 1.94 Å, 2 Na at 2.27–2.84 Å
O ×1 at 0.9284 0.3914 0.9515; neighbours 1 V at 1.88 Å, 1 Mg at 1.95 Å, 3 Na at 2.42–2.82 Å
O ×1 at 0.3247 0.3678 0.1487; neighbours 2 H at 0.99–1.02 Å, 3 Na at 2.47–2.92 Å
O ×1 at 0.5596 0.1940 0.6136; neighbours 2 H at 0.98–1.00 Å, 2 Na at 2.28–2.30 Å
O ×1 at 0.8678 0.6145 0.5071; neighbours 1 H at 0.96 Å, 1 Mg at 1.97 Å, 3 Na at 2.41–2.65 Å
Volume 182.9 Å³ per formula unit, formation energy -29.24 eV per formula unit

### Li9Co5Mn2O16
Space group P2/m (No. 10), 32 atoms in the conventional cell
Cell: a = 4.860 Å, b = 11.225 Å, c = 4.939 Å, β = 108.94 °
Li ×2 at 0.5000 0.7506 0.0000; neighbours 6 O at 1.98–2.10 Å
Li ×2 at 0.0000 0.6254 0.0000; neighbours 6 O at 2.08–2.10 Å
Li ×1 at 0.5000 0.5000 0.0000; neighbours 6 O at 2.08 Å
Li ×2 at 0.0000 0.1204 0.0000; neighbours 6 O at 2.07–2.12 Å
Li ×1 at 0.5000 0.0000 0.0000; neighbours 6 O at 1.97–2.11 Å
Li ×1 at 0.0000 0.0000 0.5000; neighbours 6 O at 2.02 Å
Mn ×2 at 0.5000 0.8755 0.5000; neighbours 6 O at 1.89–1.93 Å, 1 Mn at 2.79 Å
Co ×2 at 0.0000 0.7501 0.5000; neighbours 6 O at 1.90–1.93 Å
Co ×2 at 0.5000 0.6245 0.5000; neighbours 6 O at 1.91–1.93 Å
Co ×1 at 0.0000 0.5000 0.5000; neighbours 6 O at 1.91 Å
O ×4 at 0.2586 0.7499 0.2798; neighbours 2 Co at 1.91–1.93 Å, 1 Mn at 1.93 Å, 3 Li at 2.08–2.12 Å
O ×4 at 0.7601 0.6239 0.2814; neighbours 3 Co at 1.91–1.93 Å, 3 Li at 2.08–2.10 Å
O ×2 at 0.2620 0.5000 0.2825; neighbours 3 Co at 1.91 Å, 3 Li at 2.08–2.10 Å
O ×4 at 0.7465 0.1327 0.2741; neighbours 1 Mn at 1.89 Å, 1 Co at 1.90 Å, 4 Li at 1.98–2.11 Å
O ×2 at 0.2792 0.0000 0.2705; neighbours 2 Mn at 1.90 Å, 4 Li at 1.97–2.07 Å
Volume 254.8 Å³ per formula unit, formation energy -61.51 eV per formula unit

### Na2TiF6
Space group P-3m1 (No. 164), 27 atoms in the conventional cell
Cell: a = 9.470 Å, c = 4.568 Å
Na ×6 at 0.3426 0.3426 0.5000; neighbours 6 F at 2.27–2.31 Å
Ti ×2 at 0.6667 0.3333 0.9967; neighbours 6 F at 1.86 Å
Ti ×1 at 0.0000 0.0000 0.5000; neighbours 6 F at 1.86 Å
F ×6 at 0.5727 0.4273 0.2292; neighbours 1 Ti at 1.87 Å, 2 Na at 2.27 Å
F ×6 at 0.7601 0.2399 0.7646; neighbours 1 Ti at 1.86 Å, 2 Na at 2.31 Å
F ×6 at 0.0959 0.9041 0.7190; neighbours 1 Ti at 1.86 Å, 2 Na at 2.27 Å
Volume 118.2 Å³ per formula unit, formation energy -30.17 eV per formula unit